# Relaxed crystal structures (calculated, from a machine-learned potential, ±0.7 kcal/mol per atom)

InTaSiS2O12
Space group Cc (No. 9), 204 atoms in the conventional cell
Cell: a = 14.835 Å, b = 8.602 Å, c = 23.297 Å, β = 90.50 °
Ta ×4 at 0.9929 0.0017 0.6483; neighbours 6 O at 1.83–2.16 Å
Ta ×4 at 0.3346 0.9853 0.9782; neighbours 6 O at 1.82–2.14 Å
Ta ×4 at 0.6669 0.9978 0.3164; neighbours 6 O at 1.88–2.05 Å
In ×4 at 0.4991 0.4792 0.3545; neighbours 6 O at 1.98–2.25 Å
In ×4 at 0.3300 0.0056 0.6844; neighbours 6 O at 1.96–2.22 Å
In ×4 at 0.6695 0.9949 0.0239; neighbours 6 O at 1.94–2.24 Å
Si ×4 at 0.3557 0.3450 0.2537; neighbours 4 O at 1.57–1.70 Å
Si ×4 at 0.3311 0.2923 0.5848; neighbours 4 O at 1.56–1.68 Å
Si ×4 at 0.5259 0.8625 0.9211; neighbours 4 O at 1.56–1.69 Å
S ×4 at 0.5085 0.7716 0.2493; neighbours 4 O at 1.44–1.50 Å
S ×4 at 0.6424 0.3441 0.2506; neighbours 4 O at 1.44–1.51 Å
S ×4 at 0.4735 0.8481 0.5812; neighbours 4 O at 1.44–1.50 Å
S ×4 at 0.1834 0.8732 0.5819; neighbours 4 O at 1.45–1.49 Å
S ×4 at 0.6699 0.2832 0.9153; neighbours 4 O at 1.43–1.50 Å
S ×4 at 0.8083 0.8499 0.9153; neighbours 4 O at 1.44–1.50 Å
O ×4 at 0.4699 0.6772 0.2938; neighbours 1 S at 1.44 Å, 1 In at 2.25 Å
O ×4 at 0.1125 0.9461 0.2962; neighbours 1 S at 1.45 Å, 1 In at 2.19 Å
O ×4 at 0.4231 0.3414 0.3060; neighbours 1 Si at 1.57 Å, 1 In at 1.98 Å
O ×4 at 0.5399 0.3269 0.7004; neighbours 1 S at 1.50 Å, 1 Ta at 2.05 Å
O ×4 at 0.9052 0.0565 0.6992; neighbours 1 Si at 1.70 Å, 1 Ta at 1.83 Å
O ×4 at 0.5865 0.6389 0.6984; neighbours 1 S at 1.47 Å, 1 Ta at 2.16 Å
O ×4 at 0.2986 0.1819 0.6337; neighbours 1 Si at 1.56 Å, 1 In at 1.98 Å
O ×4 at 0.4440 0.9460 0.6276; neighbours 1 S at 1.44 Å, 1 In at 2.22 Å
O ×4 at 0.2506 0.8573 0.6270; neighbours 1 S at 1.45 Å, 1 In at 2.19 Å
O ×4 at 0.3462 0.8147 0.0251; neighbours 1 Si at 1.68 Å, 1 Ta at 1.84 Å
O ×4 at 0.2235 0.0568 0.0300; neighbours 1 S at 1.48 Å, 1 Ta at 2.14 Å
O ×4 at 0.4159 0.1253 0.0290; neighbours 1 S at 1.50 Å, 1 Ta at 2.07 Å
O ×4 at 0.6571 0.2094 0.9698; neighbours 1 S at 1.43 Å, 1 In at 2.24 Å
O ×4 at 0.7759 0.9543 0.9590; neighbours 1 S at 1.44 Å, 1 In at 2.22 Å
O ×4 at 0.5673 0.9188 0.9794; neighbours 1 Si at 1.56 Å, 1 In at 1.94 Å
O ×4 at 0.7082 0.8246 0.3713; neighbours 1 S at 1.50 Å, 1 Ta at 2.05 Å
O ×4 at 0.5717 0.0430 0.3668; neighbours 1 Si at 1.65 Å, 1 Ta at 1.89 Å
O ×4 at 0.7486 0.1417 0.3633; neighbours 1 S at 1.50 Å, 1 Ta at 2.04 Å
O ×4 at 0.5879 0.6512 0.3925; neighbours 1 S at 1.44 Å, 1 In at 2.17 Å
O ×4 at 0.5284 0.3191 0.4134; neighbours 1 Si at 1.57 Å, 1 In at 1.99 Å
O ×4 at 0.4004 0.6166 0.4004; neighbours 1 S at 1.44 Å, 1 In at 2.17 Å
O ×4 at 0.4327 0.3628 0.6028; neighbours 1 Si at 1.67 Å, 1 Ta at 1.83 Å
O ×4 at 0.4596 0.6805 0.5961; neighbours 1 S at 1.50 Å, 1 Ta at 2.02 Å
O ×4 at 0.1100 0.9797 0.6008; neighbours 1 S at 1.49 Å, 1 Ta at 2.08 Å
O ×4 at 0.4481 0.1092 0.7294; neighbours 1 S at 1.44 Å, 1 In at 2.22 Å
O ×4 at 0.3255 0.8207 0.7333; neighbours 1 Si at 1.57 Å, 1 In at 1.96 Å
O ×4 at 0.2369 0.1326 0.7406; neighbours 1 S at 1.44 Å, 1 In at 2.20 Å
O ×4 at 0.2394 0.9071 0.9228; neighbours 1 S at 1.49 Å, 1 Ta at 2.02 Å
O ×4 at 0.3022 0.1880 0.9353; neighbours 1 S at 1.47 Å, 1 Ta at 2.06 Å
O ×4 at 0.4206 0.9351 0.9262; neighbours 1 Si at 1.69 Å, 1 Ta at 1.82 Å
O ×4 at 0.7705 0.0615 0.0726; neighbours 1 Si at 1.57 Å, 1 In at 1.96 Å
O ×4 at 0.6439 0.7766 0.0692; neighbours 1 S at 1.45 Å, 1 In at 2.19 Å
O ×4 at 0.5679 0.1325 0.0702; neighbours 1 S at 1.44 Å, 1 In at 2.21 Å
O ×4 at 0.5933 0.8472 0.2707; neighbours 1 S at 1.50 Å, 1 Ta at 2.00 Å
O ×4 at 0.6298 0.1772 0.2683; neighbours 1 S at 1.51 Å, 1 Ta at 1.98 Å
O ×4 at 0.7662 0.9496 0.2704; neighbours 1 Si at 1.65 Å, 1 Ta at 1.88 Å
Volume 247.7 Å³ per formula unit, formation energy -830 kcal/mol

In3TaSiS5O24
Space group P1 (No. 1), 102 atoms in the conventional cell
Cell: a = 8.450 Å, b = 8.473 Å, c = 23.063 Å, α = 90.12 °, β = 90.13 °, γ = 119.73 °
Ta: neighbours 6 O at 1.78–2.12 Å
In: neighbours 6 O at 1.97–2.27 Å
Si: neighbours 4 O at 1.56–1.75 Å
S: neighbours 4 O at 1.44–1.53 Å
O: neighbours 0 to 1 Si at 1.56–1.75 Å, 0 to 1 In at 1.97–2.27 Å, 0 to 1 S at 1.44–1.53 Å, 0 to 1 Ta at 1.78–2.12 Å
Volume 477.9 Å³ per formula unit, formation energy -1492 kcal/mol

In2Ti2SiS5O24
Space group P1 (No. 1), 102 atoms in the conventional cell
Cell: a = 8.377 Å, b = 8.384 Å, c = 22.665 Å, α = 89.66 °, β = 89.81 °, γ = 60.09 °
Ti: neighbours 6 O at 1.72–2.15 Å
In: neighbours 6 O at 1.98–2.18 Å
Si: neighbours 4 O at 1.56–1.69 Å
S: neighbours 4 O at 1.45–1.49 Å
O: neighbours 0 to 1 S at 1.45–1.49 Å, 0 to 1 In at 1.98–2.18 Å, 0 to 1 Ti at 1.72–2.15 Å, 0 to 1 Si at 1.56–1.69 Å
Volume 459.9 Å³ per formula unit, formation energy -1588 kcal/mol

YInS3O12
Space group P3 (No. 143), 102 atoms in the conventional cell
Cell: a = 8.697 Å, c = 23.431 Å
Y ×1 at 0.0000 0.0000 0.3539; neighbours 6 O at 2.21 Å
Y ×1 at 0.0000 0.0000 0.6478; neighbours 6 O at 2.22 Å
Y ×1 at 0.0000 0.0000 0.1385; neighbours 6 O at 2.23 Å
Y ×1 at 0.6667 0.3333 0.6969; neighbours 6 O at 2.23 Å
Y ×1 at 0.6667 0.3333 0.1871; neighbours 6 O at 2.22 Å
Y ×1 at 0.6667 0.3333 0.4864; neighbours 6 O at 2.20–2.23 Å
In ×1 at 0.0000 0.0000 0.8574; neighbours 6 O at 2.11 Å
In ×1 at 0.6667 0.3333 0.9800; neighbours 6 O at 2.12 Å
In ×1 at 0.3333 0.6667 0.0105; neighbours 6 O at 2.11 Å
In ×1 at 0.3333 0.6667 0.5159; neighbours 6 O at 2.11–2.13 Å
In ×1 at 0.3333 0.6667 0.3099; neighbours 6 O at 2.11 Å
In ×1 at 0.3333 0.6667 0.8125; neighbours 6 O at 2.12 Å
S ×3 at 0.2910 0.9875 0.2480; neighbours 4 O at 1.46 Å
S ×3 at 0.2912 0.2991 0.7571; neighbours 4 O at 1.46 Å
S ×3 at 0.9688 0.3524 0.5876; neighbours 4 O at 1.47 Å
S ×3 at 0.9614 0.6170 0.0763; neighbours 4 O at 1.46 Å
S ×3 at 0.6226 0.6658 0.9147; neighbours 4 O at 1.46 Å
S ×3 at 0.6071 0.9441 0.4165; neighbours 4 O at 1.46 Å
O ×3 at 0.2188 0.0300 0.2980; neighbours 1 S at 1.46 Å, 1 Y at 2.21 Å
O ×3 at 0.2126 0.1961 0.8091; neighbours 1 S at 1.46 Å, 1 In at 2.11 Å
O ×3 at 0.8095 0.0187 0.7063; neighbours 1 S at 1.46 Å, 1 Y at 2.22 Å
O ×3 at 0.7959 0.7955 0.1960; neighbours 1 S at 1.47 Å, 1 Y at 2.23 Å
O ×3 at 0.8935 0.3768 0.6405; neighbours 1 S at 1.47 Å, 1 Y at 2.24 Å
O ×3 at 0.8819 0.5222 0.1296; neighbours 1 S at 1.46 Å, 1 Y at 2.22 Å
O ×3 at 0.4404 0.2654 0.0316; neighbours 1 S at 1.47 Å, 1 In at 2.13 Å
O ×3 at 0.4390 0.1710 0.5445; neighbours 1 S at 1.47 Å, 1 Y at 2.23 Å
O ×3 at 0.5585 0.7427 0.9580; neighbours 1 S at 1.47 Å, 1 In at 2.12 Å
O ×3 at 0.5510 0.8002 0.4585; neighbours 1 S at 1.47 Å, 1 In at 2.13 Å
O ×3 at 0.1189 0.6274 0.3628; neighbours 1 S at 1.47 Å, 1 In at 2.12 Å
O ×3 at 0.1150 0.4704 0.8605; neighbours 1 S at 1.47 Å, 1 In at 2.13 Å
O ×3 at 0.9851 0.7813 0.4060; neighbours 1 S at 1.46 Å, 1 Y at 2.21 Å
O ×3 at 0.9725 0.1861 0.9083; neighbours 1 S at 1.46 Å, 1 In at 2.12 Å
O ×3 at 0.0448 0.2380 0.5982; neighbours 1 S at 1.47 Å, 1 Y at 2.23 Å
O ×3 at 0.0351 0.8077 0.0850; neighbours 1 S at 1.46 Å, 1 Y at 2.23 Å
O ×3 at 0.6422 0.1229 0.7569; neighbours 1 S at 1.46 Å, 1 Y at 2.23 Å
O ×3 at 0.6316 0.5183 0.2445; neighbours 1 S at 1.46 Å, 1 Y at 2.23 Å
O ×3 at 0.5898 0.4898 0.9319; neighbours 1 S at 1.47 Å, 1 In at 2.12 Å
O ×3 at 0.5782 0.0846 0.4387; neighbours 1 S at 1.46 Å, 1 Y at 2.20 Å
O ×3 at 0.4214 0.5232 0.0602; neighbours 1 S at 1.47 Å, 1 In at 2.11 Å
O ×3 at 0.4214 0.8932 0.5678; neighbours 1 S at 1.47 Å, 1 In at 2.11 Å
O ×3 at 0.2580 0.8051 0.2527; neighbours 1 S at 1.47 Å, 1 In at 2.11 Å
O ×3 at 0.2647 0.4530 0.7553; neighbours 1 S at 1.47 Å, 1 In at 2.12 Å
Volume 255.8 Å³ per formula unit, formation energy -807 kcal/mol

* * *

# Relaxed crystal structures (±3 kJ/mol per atom)

### InSbO3
Space group Pm-3m (No. 221), 5 atoms in the conventional cell
Cell: a = 4.023 Å
In ×1 at 0.5000 0.5000 0.5000; neighbours 12 O at 2.84 Å
Sb ×1 at 0.0000 0.0000 0.0000; neighbours 6 O at 2.01 Å
O ×3 at 0.0000 0.0000 0.5000; neighbours 2 Sb at 2.01 Å, 4 In at 2.84 Å
Volume 65.1 Å³ per formula unit, formation energy -552 kJ/mol
Same arrangement of atoms: SrCrO3, PuTiO3, ZnLaO3, LiBeO3

### In11Sb3O24
Space group P1 (No. 1), 38 atoms in the conventional cell
Cell: a = 8.001 Å, b = 8.036 Å, c = 8.087 Å, α = 71.05 °, β = 72.14 °, γ = 72.23 °
In ×1 at 0.3922 0.9169 0.2196; neighbours 7 O at 2.07–2.56 Å
In ×1 at 0.7135 0.8887 0.4284; neighbours 7 O at 2.08–2.70 Å
In ×1 at 0.4225 0.7196 0.8917; neighbours 7 O at 2.03–2.64 Å
In ×1 at 0.0720 0.7901 0.6080; neighbours 7 O at 2.08–2.77 Å
In ×1 at 0.8870 0.4181 0.7147; neighbours 7 O at 2.09–2.48 Å
In ×1 at 0.7824 0.6145 0.0753; neighbours 7 O at 2.08–2.72 Å
In ×1 at 0.1072 0.5797 0.2922; neighbours 7 O at 2.12–2.60 Å
In ×1 at 0.9228 0.2117 0.3925; neighbours 7 O at 2.10–2.63 Å
In ×1 at 0.5892 0.2844 0.1062; neighbours 7 O at 2.04–2.56 Å
In ×1 at 0.2894 0.1070 0.5616; neighbours 7 O at 2.09–2.91 Å
In ×1 at 0.6076 0.0817 0.7787; neighbours 7 O at 2.06–2.51 Å
Sb ×1 at 0.0022 0.9993 0.0027; neighbours 6 O at 1.96–2.07 Å
Sb ×1 at 0.4996 0.4938 0.4989; neighbours 6 O at 1.95–2.04 Å
Sb ×1 at 0.2078 0.3971 0.9366; neighbours 6 O at 1.94–2.08 Å
O ×1 at 0.1303 0.9238 0.7792; neighbours 1 Sb at 1.97 Å, 3 In at 2.23–2.64 Å
O ×1 at 0.5818 0.7180 0.3791; neighbours 1 Sb at 1.95 Å, 3 In at 2.16–2.72 Å
O ×1 at 0.5019 0.9126 0.6692; neighbours 4 In at 2.03–2.30 Å
O ×1 at 0.2227 0.8653 0.0874; neighbours 1 Sb at 1.96 Å, 3 In at 2.16–2.60 Å
O ×1 at 0.8253 0.9945 0.5860; neighbours 4 In at 2.06–2.24 Å
O ×1 at 0.9160 0.6702 0.5127; neighbours 4 In at 2.08–2.21 Å
O ×1 at 0.5823 0.8380 0.9964; neighbours 4 In at 2.08–2.28 Å
O ×1 at 0.6748 0.5112 0.9137; neighbours 4 In at 2.09–2.23 Å
O ×1 at 0.2791 0.6331 0.4164; neighbours 1 Sb at 1.96 Å, 3 In at 2.14–2.56 Å
O ×1 at 0.0124 0.5831 0.8359; neighbours 1 Sb at 1.98 Å, 3 In at 2.08–2.45 Å
O ×1 at 0.6360 0.4192 0.2744; neighbours 1 Sb at 1.98 Å, 3 In at 2.16–2.63 Å
O ×1 at 0.9167 0.7733 0.1344; neighbours 1 Sb at 1.99 Å, 3 In at 2.14–2.70 Å
O ×1 at 0.0894 0.2367 0.8798; neighbours 2 Sb at 2.04–2.07 Å, 2 In at 2.27–2.91 Å
O ×1 at 0.3647 0.5569 0.7379; neighbours 2 Sb at 2.04 Å, 2 In at 2.29–2.77 Å
O ×1 at 0.0141 0.4046 0.1614; neighbours 1 Sb at 2.00 Å, 3 In at 2.10–2.40 Å
O ×1 at 0.7176 0.3611 0.5876; neighbours 1 Sb at 1.96 Å, 3 In at 2.15–2.51 Å
O ×1 at 0.3138 0.4978 0.0783; neighbours 1 Sb at 2.08 Å, 3 In at 2.12–2.37 Å
O ×1 at 0.4036 0.1914 0.9916; neighbours 1 Sb at 1.94 Å, 3 In at 2.19–2.38 Å
O ×1 at 0.0790 0.3264 0.4957; neighbours 4 In at 2.09–2.22 Å
O ×1 at 0.1735 0.0029 0.4127; neighbours 4 In at 2.07–2.20 Å
O ×1 at 0.7847 0.1406 0.9089; neighbours 1 Sb at 1.98 Å, 3 In at 2.21–2.48 Å
O ×1 at 0.4998 0.0823 0.3142; neighbours 4 In at 2.04–2.21 Å
O ×1 at 0.4168 0.2712 0.6199; neighbours 1 Sb at 1.95 Å, 2 In at 2.13–2.19 Å
O ×1 at 0.8683 0.0832 0.2204; neighbours 1 Sb at 1.97 Å, 3 In at 2.19–2.56 Å
Volume 455.7 Å³ per formula unit, formation energy -6793 kJ/mol

### Sr2InSbO6
Space group P2_1/c (No. 14), 20 atoms in the conventional cell
Cell: a = 5.699 Å, b = 5.713 Å, c = 9.862 Å, β = 125.21 °
Sr ×4 at 0.7441 0.9704 0.7499; neighbours 12 O at 2.50–3.37 Å
In ×2 at 0.0000 0.5000 0.0000; neighbours 6 O at 2.14 Å
Sb ×2 at 0.5000 0.0000 0.0000; neighbours 6 O at 1.97 Å
O ×4 at 0.3331 0.2748 0.0370; neighbours 1 Sb at 1.98 Å, 1 In at 2.14 Å, 4 Sr at 2.52–3.37 Å
O ×4 at 0.7383 0.2939 0.4644; neighbours 1 Sb at 1.98 Å, 1 In at 2.14 Å, 4 Sr at 2.52–3.35 Å
O ×4 at 0.8087 0.5150 0.7397; neighbours 1 Sb at 1.97 Å, 1 In at 2.14 Å, 4 Sr at 2.50–3.22 Å
Volume 131.2 Å³ per formula unit, formation energy -2437 kJ/mol

### Sr2InSbO6
Space group Fm-3m (No. 225), 40 atoms in the conventional cell
Cell: a = 8.092 Å
Sr ×8 at 0.7500 0.7500 0.7500; neighbours 12 O at 2.86 Å
In ×4 at 0.0000 0.0000 0.5000; neighbours 6 O at 2.10 Å
Sb ×4 at 0.0000 0.5000 0.5000; neighbours 6 O at 1.95 Å
O ×24 at 0.7590 0.0000 0.0000; neighbours 1 Sb at 1.95 Å, 1 In at 2.10 Å, 4 Sr at 2.86 Å
Volume 132.5 Å³ per formula unit, formation energy -2398 kJ/mol
Same arrangement of atoms: Cs2AgNdF6, CsRb2YBr6, Rb2AgLuCl6, RbK2NdF6